# Relaxed crystal structure (computed, ±3 kJ/mol per atom)

CaPbTi2O6
Space group P4mm (No. 99), 10 atoms in the conventional cell
Cell: a = 3.855 Å, c = 8.041 Å
Ca ×1 at 0.5000 0.5000 0.0385; neighbours 12 O at 2.42–3.10 Å
Ti ×1 at 0.0000 0.0000 0.2588; neighbours 6 O at 1.81–2.19 Å
Ti ×1 at 0.0000 0.0000 0.7669; neighbours 6 O at 1.77–2.27 Å
Pb ×1 at 0.5000 0.5000 0.5285; neighbours 8 O at 2.55–2.75 Å
O ×2 at 0.5000 0.0000 0.2210; neighbours 2 Ti at 1.95 Å, 2 Ca at 2.42 Å
O ×2 at 0.5000 0.0000 0.7364; neighbours 2 Ti at 1.94 Å, 2 Pb at 2.55 Å, 2 Ca at 3.10 Å
O ×1 at 0.0000 0.0000 0.9866; neighbours 2 Ti at 1.77–2.19 Å, 4 Ca at 2.76 Å
O ×1 at 0.0000 0.0000 0.4840; neighbours 2 Ti at 1.81–2.27 Å, 4 Pb at 2.75 Å
Volume 119.5 Å³ per formula unit, formation energy -2825 kJ/mol